# Crystal structures (calculated, machine-learned potential, ±0.7 kcal/mol per atom)

### MgLa2MoO6
Space group Pm (No. 6), 10 atoms in the conventional cell
Cell: a = 5.466 Å, b = 3.513 Å, c = 8.101 Å, β = 101.38 °
La ×1; neighbours 7 O at 2.43–2.52 Å
La ×1; neighbours 7 O at 2.35–2.59 Å
Mg ×1; neighbours 5 O at 1.97–2.07 Å
Mo ×1; neighbours 4 O at 1.80–2.06 Å
O ×1; neighbours 1 Mo at 1.80 Å, 2 La at 2.52 Å
O ×1; neighbours 1 Mo at 1.91 Å, 1 Mg at 2.07 Å, 2 La at 2.59 Å
O ×1; neighbours 1 Mo at 1.86 Å, 2 La at 2.43 Å
O ×1; neighbours 1 Mg at 2.00 Å, 1 Mo at 2.06 Å, 2 La at 2.35 Å
O ×1; neighbours 2 Mg at 1.97 Å, 2 La at 2.44–2.51 Å
O ×1; neighbours 1 Mg at 2.04 Å, 4 La at 2.51–2.59 Å
Volume 152.5 Å³ per formula unit, formation energy -657 kcal/mol

### MgZnLa2MoO6
Space group P1 (No. 1), 11 atoms in the conventional cell
Cell: a = 5.239 Å, b = 5.652 Å, c = 5.827 Å, α = 62.45 °, β = 80.02 °, γ = 66.32 °
La ×1; neighbours 8 O at 2.37–3.19 Å
La ×1; neighbours 8 O at 2.38–3.22 Å
Mg ×1; neighbours 5 O at 1.98–2.15 Å
Zn ×1; neighbours 5 O at 1.98–2.25 Å
Mo ×1; neighbours 6 O at 2.14–2.28 Å
O ×1; neighbours 1 Mg at 1.99 Å, 1 Mo at 2.16 Å, 3 La at 2.38–2.78 Å
O ×1; neighbours 1 Mg at 1.98 Å, 1 Mo at 2.14 Å, 1 Zn at 2.25 Å, 3 La at 2.46–3.22 Å
O ×1; neighbours 1 Zn at 2.00 Å, 1 Mg at 2.09 Å, 1 Mo at 2.27 Å, 2 La at 2.47–2.61 Å
O ×1; neighbours 1 Zn at 1.98 Å, 1 Mo at 2.16 Å, 3 La at 2.37–2.72 Å
O ×1; neighbours 1 Mg at 2.01 Å, 1 Zn at 2.08 Å, 1 Mo at 2.28 Å, 2 La at 2.45–2.57 Å
O ×1; neighbours 1 Zn at 1.99 Å, 1 Mg at 2.15 Å, 1 Mo at 2.17 Å, 3 La at 2.49–3.19 Å
Volume 140.1 Å³ per formula unit, formation energy -651 kcal/mol

### MgZnLa2MoO6
Space group P1 (No. 1), 11 atoms in the conventional cell
Cell: a = 5.292 Å, b = 5.610 Å, c = 6.088 Å, α = 111.61 °, β = 105.41 °, γ = 99.86 °
La ×1; neighbours 7 O at 2.38–3.34 Å
La ×1; neighbours 6 O at 2.39–2.53 Å
Mg ×1; neighbours 5 O at 1.99–2.11 Å
Zn ×1; neighbours 5 O at 2.00–2.18 Å
Mo ×1; neighbours 6 O at 2.10–2.28 Å
O ×1; neighbours 1 Zn at 2.00 Å, 1 Mg at 2.08 Å, 1 Mo at 2.28 Å, 2 La at 2.48–2.55 Å
O ×1; neighbours 1 Mo at 2.11 Å, 1 Mg at 2.11 Å, 2 La at 2.38 Å
O ×1; neighbours 1 Zn at 2.02 Å, 1 Mg at 2.09 Å, 1 Mo at 2.20 Å, 2 La at 2.48–2.51 Å
O ×1; neighbours 1 Mg at 1.99 Å, 1 Zn at 2.09 Å, 1 Mo at 2.27 Å, 2 La at 2.45–2.53 Å
O ×1; neighbours 1 Mg at 2.00 Å, 1 Zn at 2.12 Å, 1 Mo at 2.20 Å, 2 La at 2.47–2.48 Å
O ×1; neighbours 1 Mo at 2.10 Å, 1 Zn at 2.18 Å, 3 La at 2.40–3.34 Å
Volume 154.5 Å³ per formula unit, formation energy -645 kcal/mol

### MgZnLa2MoO6
Space group P1 (No. 1), 11 atoms in the conventional cell
Cell: a = 5.802 Å, b = 5.808 Å, c = 6.461 Å, α = 63.49 °, β = 63.53 °, γ = 60.09 °
La ×1; neighbours 6 O at 2.34–2.58 Å
La ×1; neighbours 6 O at 2.34–2.65 Å
Mg ×1; neighbours 3 O at 1.96 Å
Zn ×1; neighbours 3 O at 2.04 Å
Mo ×1; neighbours 6 O at 2.12–2.16 Å
O ×1; neighbours 1 Zn at 2.04 Å, 1 Mo at 2.12 Å, 2 La at 2.34–2.64 Å
O ×1; neighbours 1 Zn at 2.04 Å, 1 Mo at 2.12 Å, 2 La at 2.34–2.65 Å
O ×1; neighbours 1 Zn at 2.04 Å, 1 Mo at 2.12 Å, 2 La at 2.34–2.65 Å
O ×1; neighbours 1 Mg at 1.96 Å, 1 Mo at 2.16 Å, 2 La at 2.34–2.58 Å
O ×1; neighbours 1 Mg at 1.97 Å, 1 Mo at 2.16 Å, 2 La at 2.34–2.58 Å
O ×1; neighbours 1 Mg at 1.96 Å, 1 Mo at 2.16 Å, 2 La at 2.34–2.58 Å
Volume 161.7 Å³ per formula unit, formation energy -608 kcal/mol

### MgLaMoS4
Space group Imma (No. 74), 28 atoms in the conventional cell
Cell: a = 7.587 Å, b = 7.933 Å, c = 10.892 Å
La ×4; neighbours 6 S at 2.80–2.85 Å
Mg ×4; neighbours 4 S at 2.41–2.56 Å
Mo ×4; neighbours 6 S at 2.51–2.57 Å
S ×8; neighbours 1 Mg at 2.56 Å, 2 Mo at 2.57 Å, 1 La at 2.85 Å
S ×8; neighbours 1 Mg at 2.41 Å, 1 Mo at 2.51 Å, 2 La at 2.80 Å
Volume 163.9 Å³ per formula unit, formation energy -222 kcal/mol

### MgLa3Ti2N3O4
Space group Pmm2 (No. 25), 13 atoms in the conventional cell
Cell: a = 3.959 Å, b = 3.962 Å, c = 11.088 Å
La ×1; neighbours 8 N at 2.80–2.94 Å, 4 O at 2.89–2.93 Å
La ×1; neighbours 2 N at 2.58 Å, 6 O at 2.59–2.70 Å
La ×1; neighbours 2 N at 2.56 Å, 6 O at 2.57–2.69 Å
Mg ×1; neighbours 4 O at 1.98 Å
Ti ×1; neighbours 3 N at 1.89–2.00 Å, 2 O at 2.00 Å
Ti ×1; neighbours 3 N at 1.92–1.99 Å, 2 O at 1.99 Å
N ×1; neighbours 2 Ti at 1.89–1.92 Å, 4 La at 2.80 Å
N ×1; neighbours 2 Ti at 1.99 Å, 4 La at 2.58–2.89 Å
N ×1; neighbours 2 Ti at 2.00 Å, 4 La at 2.56–2.94 Å
O ×1; neighbours 2 Mg at 1.98 Å, 4 La at 2.61–2.69 Å
O ×1; neighbours 2 Mg at 1.98 Å, 4 La at 2.59–2.70 Å
O ×1; neighbours 2 Ti at 1.99 Å, 4 La at 2.59–2.89 Å
O ×1; neighbours 2 Ti at 2.00 Å, 4 La at 2.57–2.93 Å
Volume 173.9 Å³ per formula unit, formation energy -741 kcal/mol